## Relaxed crystal structures (calculated, ±1.2 kcal/mol per atom)

### NdHSO5
Space group P2_1/c (No. 14), 32 atoms in the conventional cell
Cell: a = 4.461 Å, b = 12.393 Å, c = 6.985 Å, β = 111.41 °
Nd ×4 at 0.1631 0.5645 0.3024
H ×4 at 0.2084 0.3447 0.4729
S ×4 at 0.4052 0.6453 0.8863
O ×4 at 0.2351 0.4143 0.5409
O ×4 at 0.6999 0.8342 0.5609
O ×4 at 0.4708 0.9049 0.2148
O ×4 at 0.1984 0.9313 0.4498
O ×4 at 0.2269 0.7546 0.3162
Volume 89.9 Å³ per formula unit, formation energy -437 kcal/mol

### NdH3S2O9
Space group P2_1/c (No. 14), 60 atoms in the conventional cell
Cell: a = 8.624 Å, b = 6.955 Å, c = 10.612 Å, β = 90.65 °
Nd ×4 at 0.9413 0.1679 0.1542
H ×4 at 0.6467 0.5315 0.8419
H ×4 at 0.5872 0.7547 0.8714
H ×4 at 0.4659 0.5707 0.8666
S ×4 at 0.7247 0.1495 0.9182
S ×4 at 0.1885 0.1638 0.3900
O ×4 at 0.6180 0.0021 0.8798
O ×4 at 0.6916 0.2346 0.0422
O ×4 at 0.8847 0.0676 0.9382
O ×4 at 0.7393 0.3044 0.8223
O ×4 at 0.3525 0.1292 0.3905
O ×4 at 0.1478 0.3364 0.3119
O ×4 at 0.0991 0.0082 0.3222
O ×4 at 0.1292 0.1779 0.5181
O ×4 at 0.5630 0.6275 0.8346
Volume 159.1 Å³ per formula unit, formation energy -656 kcal/mol

### Nd2H6Se7O20
Space group Pna2_1 (No. 33), 140 atoms in the conventional cell
Cell: a = 10.601 Å, b = 7.169 Å, c = 23.495 Å
Nd ×4 at 0.9310 0.0431 0.4839
Nd ×4 at 0.8429 0.9523 0.3080
H ×4 at 0.8417 0.4813 0.6664
H ×4 at 0.1523 0.2815 0.6821
H ×4 at 0.0376 0.8120 0.5843
H ×4 at 0.8944 0.8125 0.6016
H ×4 at 0.6512 0.1050 0.5265
H ×4 at 0.7100 0.9573 0.5672
Se ×4 at 0.2844 0.9333 0.5098
Se ×4 at 0.2094 0.2031 0.4071
Se ×4 at 0.0670 0.7034 0.3934
Se ×4 at 0.0061 0.4474 0.2855
Se ×4 at 0.1749 0.9724 0.2662
Se ×4 at 0.3226 0.2336 0.1817
Se ×4 at 0.9718 0.2563 0.6270
O ×4 at 0.1350 0.8966 0.4910
O ×4 at 0.3626 0.7768 0.4723
O ×4 at 0.3135 0.1390 0.4667
O ×4 at 0.0806 0.2627 0.4420
O ×4 at 0.2897 0.4044 0.4025
O ×4 at 0.1922 0.7446 0.3533
O ×4 at 0.9951 0.9113 0.3890
O ×4 at 0.9557 0.6043 0.3412
O ×4 at 0.1430 0.3741 0.3109
O ×4 at 0.9075 0.2735 0.2991
O ×4 at 0.0330 0.8833 0.2538
O ×4 at 0.2776 0.8060 0.2461
O ×4 at 0.1788 0.1092 0.2011
O ×4 at 0.2861 0.4452 0.2062
O ×4 at 0.2931 0.2422 0.1126
O ×4 at 0.9837 0.2755 0.5574
O ×4 at 0.9224 0.4817 0.6446
O ×4 at 0.1303 0.2948 0.6412
O ×4 at 0.9588 0.8802 0.5807
O ×4 at 0.7285 0.0382 0.5348
Volume 446.4 Å³ per formula unit, formation energy -1147 kcal/mol

### NdH5Se2O8
Space group P2_12_12_1 (No. 19), 64 atoms in the conventional cell
Cell: a = 6.722 Å, b = 7.057 Å, c = 16.196 Å
Nd ×4 at 0.3731 0.1106 0.7856
H ×4 at 0.0574 0.7408 0.6071
H ×4 at 0.1814 0.9160 0.5849
H ×4 at 0.3995 0.2630 0.9650
H ×4 at 0.4782 0.4232 0.9044
H ×4 at 0.7050 0.6718 0.0466
Se ×4 at 0.6395 0.8124 0.9238
Se ×4 at 0.8424 0.1140 0.7264
O ×4 at 0.0905 0.8241 0.5616
O ×4 at 0.3967 0.3096 0.9077
O ×4 at 0.5788 0.7070 0.0186
O ×4 at 0.6461 0.6147 0.8653
O ×4 at 0.4133 0.9005 0.9040
O ×4 at 0.6887 0.9355 0.7580
O ×4 at 0.0230 0.1064 0.7979
O ×4 at 0.6927 0.2887 0.7630
Volume 192.1 Å³ per formula unit, formation energy -564 kcal/mol

---

## NdQIn in P-62m (No. 189): Q = Ni, Pd and Pt (±0.05 eV per atom)

NdNiIn: a 7.459 Å; c 3.897 Å; Q–In distance 2.68 Å; formation energy from the elements -1.73 eV per formula unit. NdPdIn: a 7.652 Å; c 3.949 Å; Q–In distance 2.76 Å; formation energy from the elements -2.76 eV per formula unit. NdPtIn: a 7.603 Å; c 3.979 Å; Q–In distance 2.77 Å; formation energy from the elements -3.18 eV per formula unit.

---

## ANdIn2 in Fm-3m (No. 225): A = Pr, Dy, Ho, Er and Tm

| compound | a (Å) | volume per formula unit (Å³) | A–In distance (Å) | formation energy from the elements (eV per formula unit) |
| --- | --- | --- | --- | --- |
| PrNdIn2 | 7.652 | 112.0 | 3.31 | -2.49 |
| DyNdIn2 | 7.532 | 106.8 | 3.26 | -2.42 |
| HoNdIn2 | 7.517 | 106.2 | 3.25 | -2.42 |
| ErNdIn2 | 7.504 | 105.6 | 3.25 | -2.38 |
| TmNdIn2 | 7.498 | 105.4 | 3.25 | -2.35 |